# Polymorphs of Li2CrCl4 (computed, ±7 meV/atom)

1) P1, 135.6 Å³ per formula unit, energy above the lowest 25 meV/atom
   Li: 4 to 6 Cl at 2.31–2.72 Å
   Cr: 6 Cl at 2.37–2.86 Å
   Cl: 1 to 5 Li at 2.31–2.72 Å, 0 to 3 Cr at 2.37–2.86 Å

2) C2/m, 134.0 Å³ per formula unit, energy above the lowest 8 meV/atom
   Li: 6 Cl at 2.51–2.65 Å
   Cr: 6 Cl at 2.40–2.73 Å
   Cl: 1 to 2 Cr at 2.40–2.73 Å, 2 to 4 Li at 2.51–2.65 Å

3) C2/c, 139.2 Å³ per formula unit, energy above the lowest 0 meV/atom
   Li: 4 to 6 Cl at 2.35–2.60 Å
   Cr: 6 Cl at 2.40–2.78 Å
   Cl: 2 to 3 Li at 2.35–2.60 Å, 1 to 2 Cr at 2.40–2.78 Å


# Polymorphs of CrCl3O6 (±1.5 kcal/mol)

1) P1, 187.1 Å³ per formula unit, relative energy 0.0 kcal/mol
   Cr: 5 O at 1.59–2.02 Å, 1 Cl at 2.95–2.98 Å
   Cl: 1 to 2 O at 1.56–1.66 Å, 0 to 1 Cr at 2.95–2.98 Å
   O: 0 to 1 Cr at 1.59–2.02 Å, 0 to 1 Cl at 1.56–1.66 Å

2) Cc, 184.3 Å³ per formula unit, relative energy 8.9 kcal/mol
   Cr: 3 O at 1.59–1.88 Å, 2 Cl at 2.33–2.96 Å
   Cl: 1 to 3 O at 1.44–1.88 Å, 0 to 2 Cr at 2.33–2.96 Å
   O: 0 to 1 Cr at 1.59–1.88 Å, 0 to 2 Cl at 1.44–1.88 Å

3) P1, 184.8 Å³ per formula unit, relative energy 44.4 kcal/mol
   Cr: 6 to 7 O at 1.84–2.47 Å, 1 Cl at 2.47–2.54 Å
   Cl: 1 Cl at 1.99–2.01 Å, 0 to 1 Cr at 2.47–2.54 Å
   O: 1 to 2 O at 1.38–1.48 Å, 1 to 2 Cr at 1.84–2.47 Å


# Polymorphs of CrH14N4Cl3O (±7 meV/atom)

1) Pnma, 225.6 Å³ per formula unit, relative energy 1 meV/atom
   Cr: 1 O at 2.04 Å, 4 N at 2.06–2.07 Å, 1 Cl at 2.31 Å
   H: 0 to 1 O at 0.98 Å, 0 to 1 N at 1.02 Å
   N: 3 H at 1.02 Å, 1 Cr at 2.06–2.07 Å
   Cl: 0 to 1 Cr at 2.31 Å
   O: 2 H at 0.98 Å, 1 Cr at 2.04 Å

2) P2_1/m, 226.9 Å³ per formula unit, relative energy 0 meV/atom
   Cr: 1 O at 2.03 Å, 4 N at 2.06–2.09 Å, 1 Cl at 2.30 Å
   H: 0 to 1 N at 1.02 Å, 0 to 1 O at 0.99 Å
   N: 3 H at 1.02 Å, 1 Cr at 2.06–2.09 Å
   Cl: 0 to 1 Cr at 2.30 Å
   O: 2 H at 0.99 Å, 1 Cr at 2.03 Å


# Bond lengths by coordination number

bond,neighbours,"average length, median (Å)","average length, middle 80% (Å)",crystals,example
Cr–Cl,6,2.46,2.34–2.56,23,Cs3Cr2Cl9